# ZnSb2O4 polymorphs (calculated, machine-learned potential, ±7 meV/atom)

a) P1, 116.3 Å³ per formula unit, relative energy 129 meV/atom; a = 6.213 Å, b = 7.397 Å, c = 16.203 Å, α = 88.0 °, β = 86.3 °, γ = 69.9 °
   Zn: 4 O at 1.88–2.14 Å
   Sb: 3 to 4 O at 1.88–2.45 Å
   O: 0 to 2 Zn at 1.88–2.14 Å, 1 to 3 Sb at 1.88–2.45 Å
b) P4_2/mbc, 106.1 Å³ per formula unit, relative energy 0 meV/atom; a = 8.466 Å, c = 5.918 Å
   Zn: 6 O at 2.07–2.15 Å
   Sb: 3 O at 1.94–1.99 Å
   O: 1 to 2 Sb at 1.94–1.99 Å, 1 to 2 Zn at 2.07–2.15 Å
c) P1, 121.7 Å³ per formula unit, relative energy 129 meV/atom; a = 6.136 Å, b = 6.393 Å, c = 7.287 Å, α = 75.1 °, β = 70.0 °, γ = 66.2 °
   Zn: 4 O at 1.89–2.08 Å
   Sb: 3 O at 1.93–2.06 Å
   O: 1 to 2 Sb at 1.93–2.06 Å, 0 to 2 Zn at 1.89–2.08 Å
d) P1, 107.6 Å³ per formula unit, relative energy 138 meV/atom; a = 5.597 Å, b = 5.615 Å, c = 7.528 Å, α = 74.7 °, β = 76.4 °, γ = 73.2 °
   Zn: 4 O at 1.94–2.07 Å
   Sb: 3 to 4 O at 1.92–2.35 Å
   O: 1 to 2 Sb at 1.92–2.35 Å, 0 to 2 Zn at 1.94–2.07 Å
e) P2_1/c, 109.4 Å³ per formula unit, relative energy 131 meV/atom; a = 4.116 Å, b = 11.797 Å, c = 9.648 Å, β = 111.0 °
   Zn: 4 O at 1.90–2.06 Å
   Sb: 3 to 4 O at 1.92–2.32 Å
   O: 1 Zn at 1.90–2.06 Å, 1 to 2 Sb at 1.92–2.32 Å
f) P1, 118.7 Å³ per formula unit, relative energy 156 meV/atom; a = 6.304 Å, b = 7.259 Å, c = 22.172 Å, α = 92.8 °, β = 92.6 °, γ = 110.2 °
   Zn: 3 to 5 O at 1.89–2.19 Å
   Sb: 3 to 4 O at 1.91–2.38 Å
   O: 1 to 3 Sb at 1.91–2.38 Å, 0 to 2 Zn at 1.89–2.19 Å

---

# ZnSb2O6 polymorphs

1) P4_2/mnm, 100.0 Å³ per formula unit, energy above the lowest 0 meV/atom; a = 4.653 Å, c = 9.242 Å
   Zn (0.000, 0.000, 0.000): 6 O at 2.05–2.08 Å
   Sb (0.500, 0.500, 0.832): 6 O at 1.97–1.98 Å
   O (0.700, 0.700, 0.674): 2 Sb at 1.97 Å, 1 Zn at 2.08 Å
   O (0.312, 0.312, 0.000): 2 Sb at 1.98 Å, 1 Zn at 2.05 Å

2) Pmn2_1, 101.4 Å³ per formula unit, energy above the lowest 129 meV/atom; a = 7.439 Å, b = 5.341 Å, c = 5.103 Å
   Zn (0.500, 0.315, 0.524): 6 O at 2.02–2.29 Å
   Sb (0.251, 0.755, 0.503): 6 O at 1.95–2.01 Å
   O (0.685, 0.067, 0.679): 2 Sb at 1.95–1.98 Å, 1 Zn at 2.07 Å
   O (0.316, 0.539, 0.797): 2 Sb at 1.95 Å, 1 Zn at 2.29 Å
   O (0.500, 0.215, 0.142): 2 Sb at 2.01 Å, 1 Zn at 2.02 Å
   O (0.500, 0.696, 0.388): 2 Sb at 1.97 Å, 1 Zn at 2.15 Å

---

# ZnSb4O8 polymorphs (±2 kcal/mol)

a) Cm, 202.3 Å³ per formula unit, energy above the lowest 85.7 kcal/mol; a = 13.556 Å, b = 3.109 Å, c = 11.244 Å, β = 121.4 °
   Zn: 1 O at 2.10 Å
   Sb: 4 to 6 O at 1.97–2.22 Å
   O: 2 to 3 Sb at 1.97–2.22 Å, 0 to 1 Zn at 2.10 Å
b) Cm, 187.0 Å³ per formula unit, energy above the lowest 0.0 kcal/mol; a = 17.800 Å, b = 3.210 Å, c = 6.887 Å, β = 108.2 °
   Zn: 5 O at 1.92–2.23 Å
   Sb: 3 to 6 O at 1.96–2.27 Å
   O: 1 to 3 Sb at 1.96–2.27 Å, 0 to 2 Zn at 1.92–2.23 Å
c) P1, 205.4 Å³ per formula unit, energy above the lowest 7.5 kcal/mol; a = 5.930 Å, b = 6.199 Å, c = 6.495 Å, α = 102.0 °, β = 110.9 °, γ = 103.5 °
   Zn: 4 O at 1.97–2.01 Å
   Sb: 3 to 6 O at 1.92–2.22 Å
   O: 1 to 3 Sb at 1.92–2.22 Å, 0 to 1 Zn at 1.97–2.01 Å

---

# ZnSbF5 polymorphs (±5 kJ/mol)

1) Cc, 103.0 Å³ per formula unit, energy above the lowest 30.2 kJ/mol
   Zn: 5 F at 1.92–2.06 Å
   Sb: 5 F at 1.96–2.10 Å
   F: 1 Sb at 1.96 Å, 1 Zn at 2.06 Å
   F: 1 Zn at 1.94 Å, 1 Sb at 2.07 Å
   F: 1 Zn at 1.97 Å, 1 Sb at 2.10 Å
   F: 1 Zn at 1.92 Å, 1 Sb at 2.08 Å
   F: 1 Zn at 1.98 Å, 1 Sb at 2.08 Å
2) P2_1/c, 96.4 Å³ per formula unit, energy above the lowest 0.0 kJ/mol
   Zn: 6 F at 1.98–2.17 Å
   Sb: 5 F at 1.97–2.28 Å
   F: 1 Zn at 1.98 Å, 1 Sb at 2.09 Å
   F: 2 Zn at 2.06–2.07 Å, 1 Sb at 2.28 Å
   F: 1 Zn at 1.99 Å, 1 Sb at 2.00 Å
   F: 1 Zn at 1.98 Å, 1 Sb at 2.16 Å
   F: 1 Sb at 1.97 Å, 1 Zn at 2.17 Å